Relaxed crystal structures (calculated, ±1.2 kcal/mol per atom)

Cs2Li3Pb2B3P6O24
Space group P2_13 (No. 198), 160 atoms in the conventional cell
Cell: a = 12.665 Å
Cs ×4 at 0.1502 0.8498 0.3498; neighbours 15 O at 3.19–3.72 Å
Cs ×4 at 0.1538 0.3462 0.6538; neighbours 18 O at 3.12–3.91 Å
Li ×12 at 0.1968 0.0623 0.5984; neighbours 4 O at 1.88–1.93 Å
B ×12 at 0.1482 0.6321 0.6192; neighbours 4 O at 1.46 Å
P ×12 at 0.4464 0.9148 0.3148; neighbours 4 O at 1.50–1.56 Å
P ×12 at 0.1230 0.8469 0.6344; neighbours 4 O at 1.51–1.56 Å
Pb ×4 at 0.0923 0.0923 0.0923; neighbours 6 O at 2.42–2.65 Å
Pb ×4 at 0.9369 0.0631 0.5631; neighbours 9 O at 2.42–3.08 Å
O ×12 at 0.0999 0.0954 0.7060; neighbours 1 P at 1.50 Å, 1 Li at 1.88 Å, 1 Pb at 2.78 Å, 2 Cs at 3.32–3.72 Å
O ×12 at 0.5677 0.8970 0.3030; neighbours 1 B at 1.46 Å, 1 P at 1.56 Å, 1 Pb at 3.08 Å, 1 Cs at 3.47 Å
O ×12 at 0.2168 0.9139 0.6031; neighbours 1 P at 1.51 Å, 1 Li at 1.90 Å, 1 Pb at 2.42 Å, 1 Cs at 3.41 Å
O ×12 at 0.4414 0.0303 0.3586; neighbours 1 B at 1.46 Å, 1 P at 1.56 Å, 1 Cs at 3.12 Å
O ×12 at 0.3977 0.8402 0.3941; neighbours 1 P at 1.51 Å, 1 Li at 1.90 Å, 1 Pb at 2.65 Å, 2 Cs at 3.19–3.91 Å
O ×12 at 0.1336 0.7384 0.5776; neighbours 1 B at 1.46 Å, 1 P at 1.56 Å, 1 Cs at 3.22 Å
O ×12 at 0.1206 0.8222 0.7533; neighbours 1 B at 1.46 Å, 1 P at 1.54 Å, 1 Cs at 3.68 Å
O ×12 at 0.0188 0.8939 0.5986; neighbours 1 P at 1.52 Å, 1 Li at 1.93 Å, 1 Pb at 2.42 Å, 2 Cs at 3.61–3.87 Å
Volume 507.8 Å³ per formula unit, formation energy -2352 kcal/mol

---

Mg2FeV3S8
Space group R-3m (No. 166), 42 atoms in the conventional cell
Cell: a = 7.211 Å, c = 17.750 Å
Mg ×6 at 0.6667 0.3333 0.2084; neighbours 4 S at 2.40 Å
V ×9 at 0.5000 0.0000 0.0000; neighbours 6 S at 2.44 Å
Fe ×3 at 0.3333 0.6667 0.1667; neighbours 6 S at 2.46 Å
S ×6 at 0.6667 0.3333 0.0728; neighbours 1 Mg at 2.41 Å, 3 V at 2.45 Å
S ×18 at 0.1807 0.3614 0.0790; neighbours 1 Mg at 2.40 Å, 2 V at 2.44 Å, 1 Fe at 2.46 Å
Volume 266.5 Å³ per formula unit, formation energy -352 kcal/mol
Same arrangement of atoms: Mg2SmV3S8, Mg2Cr3InS8, CoCu2Ti3S8, Mg2Dy3MoS8

---

Ba2In
Space group Pnma (No. 62), 12 atoms in the conventional cell
Cell: a = 7.962 Å, b = 5.868 Å, c = 10.899 Å
Ba ×4 at 0.0255 0.2500 0.1941; neighbours 5 In at 3.66–4.14 Å, 10 Ba at 3.99–5.17 Å
Ba ×4 at 0.6783 0.2500 0.9276; neighbours 5 In at 3.52–4.40 Å, 8 Ba at 3.99–4.38 Å
In ×4 at 0.2295 0.2500 0.8928; neighbours 10 Ba at 3.52–4.40 Å
Volume 127.3 Å³ per formula unit, formation energy -25 kcal/mol

---

GaH36C12S6I3O6
Space group R-3 (No. 148), 192 atoms in the conventional cell
Cell: a = 10.971 Å, c = 22.101 Å
Ga ×3 at 0.0000 0.0000 0.0000; neighbours 6 O at 1.97 Å
H ×18 at 0.0240 0.7504 0.5074; neighbours 1 C at 1.09 Å
H ×18 at 0.1271 0.6678 0.4938; neighbours 1 C at 1.09 Å
H ×18 at 0.9605 0.5730 0.5334; neighbours 1 C at 1.09 Å
H ×18 at 0.7553 0.7204 0.3164; neighbours 1 C at 1.09 Å
H ×18 at 0.9618 0.2460 0.6998; neighbours 1 C at 1.09 Å
H ×18 at 0.1692 0.9692 0.3813; neighbours 1 C at 1.09 Å
C ×18 at 0.9986 0.7261 0.6373; neighbours 3 H at 1.09 Å, 1 S at 1.78 Å
C ×18 at 0.3782 0.0533 0.4755; neighbours 3 H at 1.09 Å, 1 S at 1.77 Å
S ×18 at 0.1429 0.7446 0.5937; neighbours 1 O at 1.55 Å, 2 C at 1.77 Å
I ×3 at 0.0000 0.0000 0.5000
I ×6 at 0.0000 0.0000 0.2513
O ×18 at 0.1683 0.6265 0.6173; neighbours 1 S at 1.55 Å, 1 Ga at 1.97 Å
Volume 767.9 Å³ per formula unit, formation energy -525 kcal/mol

---

K2Cu4Dy4S9
Space group C2/m (No. 12), 38 atoms in the conventional cell
Cell: a = 13.647 Å, b = 3.941 Å, c = 15.777 Å, β = 109.85 °
K ×4 at 0.5293 0.5000 0.7693; neighbours 8 S at 3.14–3.79 Å
Dy ×4 at 0.1544 0.5000 0.0544; neighbours 6 S at 2.66–2.80 Å
Dy ×4 at 0.2670 0.5000 0.3945; neighbours 6 S at 2.66–2.77 Å
Cu ×4 at 0.2457 0.0000 0.2289; neighbours 4 S at 2.34–2.45 Å
Cu ×4 at 0.5696 0.0000 0.4610; neighbours 4 S at 2.35–2.49 Å
S ×4 at 0.6394 0.5000 0.4242; neighbours 2 Cu at 2.35 Å, 3 Dy at 2.71–2.77 Å, 1 K at 3.14 Å
S ×4 at 0.8516 0.5000 0.7787; neighbours 2 Cu at 2.36 Å, 2 Dy at 2.66 Å, 2 K at 3.17 Å
S ×4 at 0.3906 0.0000 0.3728; neighbours 3 Cu at 2.37–2.49 Å, 2 Dy at 2.69 Å, 2 K at 3.43 Å
S ×4 at 0.7001 0.0000 0.8971; neighbours 1 Cu at 2.34 Å, 3 Dy at 2.72–2.76 Å, 2 K at 3.19 Å
S ×2 at 0.0000 0.0000 0.0000; neighbours 4 Dy at 2.80 Å, 2 K at 3.79 Å
Volume 399.1 Å³ per formula unit, formation energy -737 kcal/mol

---

LiFe2P3O12
Space group C2/c (No. 15), 72 atoms in the conventional cell
Cell: a = 11.362 Å, b = 12.491 Å, c = 6.394 Å, β = 112.37 °
Li ×4 at 0.5000 0.2385 0.2500; neighbours 6 O at 2.12–2.20 Å
Fe ×8 at 0.2086 0.1518 0.6169; neighbours 6 O at 1.91–2.29 Å
P ×8 at 0.7722 0.8927 0.8849; neighbours 4 O at 1.50–1.60 Å
P ×4 at 0.5000 0.2071 0.7500; neighbours 4 O at 1.53 Å
O ×8 at 0.2297 0.1725 0.3180; neighbours 1 P at 1.52 Å, 2 Fe at 2.03–2.29 Å
O ×8 at 0.6099 0.1367 0.7468; neighbours 1 P at 1.53 Å, 1 Fe at 1.92 Å
O ×8 at 0.8274 0.9977 0.3877; neighbours 1 P at 1.50 Å, 1 Fe at 1.91 Å
O ×8 at 0.3726 0.0996 0.1359; neighbours 1 P at 1.60 Å, 1 Li at 2.20 Å
O ×8 at 0.1681 0.8335 0.3930; neighbours 1 P at 1.51 Å, 1 Fe at 1.99 Å, 1 Li at 2.14 Å
O ×8 at 0.5437 0.2772 0.9655; neighbours 1 P at 1.55 Å, 1 Fe at 1.96 Å, 1 Li at 2.12 Å
Volume 209.8 Å³ per formula unit, formation energy -834 kcal/mol

---

Sr2ZnTl
Space group Fm-3m (No. 225), 16 atoms in the conventional cell
Cell: a = 7.906 Å
Sr ×8 at 0.7500 0.2500 0.2500; neighbours 4 Tl at 3.42 Å, 4 Zn at 3.42 Å, 6 Sr at 3.95 Å
Tl ×4 at 0.0000 0.0000 0.0000; neighbours 8 Sr at 3.42 Å
Zn ×4 at 0.5000 0.0000 0.0000; neighbours 8 Sr at 3.42 Å
Volume 123.5 Å³ per formula unit, formation energy -33 kcal/mol
Same arrangement of atoms: Y2IrAu, LiAc2Ga, Y2RuAl, Pm2AgAu

---

CeSnO4
Space group R-3m (No. 166), 18 atoms in the conventional cell
Cell: a = 3.692 Å, c = 18.145 Å
Ce ×3 at 0.0000 0.0000 0.0000; neighbours 8 O at 2.30–2.37 Å
Sn ×3 at 0.3333 0.6667 0.1667; neighbours 8 O at 2.17–2.23 Å
O ×6 at 0.3333 0.6667 0.2864; neighbours 1 Sn at 2.17 Å, 3 Ce at 2.30 Å
O ×6 at 0.0000 0.0000 0.1305; neighbours 3 Sn at 2.23 Å, 1 Ce at 2.37 Å
Volume 71.4 Å³ per formula unit, formation energy -370 kcal/mol
Same arrangement of atoms: BaSrI4, BaCaI4, CeUO4, CePrO4